# Relaxed crystal structure (computed, machine-learned potential, ±0.03 eV per atom)

Ba2Sn3O7
Space group Pmmm (No. 47), 12 atoms in the conventional cell
Cell: a = 3.779 Å, b = 3.993 Å, c = 13.315 Å
Ba ×2; neighbours 10 O at 2.63–3.36 Å
Sn ×2; neighbours 4 O at 2.04–2.09 Å, 1 Sn at 2.77 Å
Sn ×1; neighbours 4 O at 1.93–2.00 Å
O ×1; neighbours 2 Sn at 2.00 Å, 4 Ba at 3.36 Å
O ×2; neighbours 2 Sn at 2.04 Å, 2 Ba at 2.63 Å
O ×2; neighbours 2 Sn at 2.09 Å, 2 Ba at 2.67 Å
O ×2; neighbours 1 Sn at 1.93 Å, 4 Ba at 2.88 Å
Volume 200.9 Å³ per formula unit, formation energy -24.78 eV per formula unit

* * *

# Relaxed crystal structure (±5 kJ/mol per atom)

Ba7SnN6
Space group Pbcn (No. 60), 56 atoms in the conventional cell
Cell: a = 12.379 Å, b = 6.958 Å, c = 14.685 Å
Ba ×8 at 0.0336 0.7392 0.4795; neighbours 5 N at 2.65–3.25 Å
Ba ×8 at 0.2330 0.8362 0.1282; neighbours 5 N at 2.61–3.13 Å
Ba ×8 at 0.2901 0.5984 0.3797; neighbours 5 N at 2.57–3.27 Å
Ba ×4 at 0.0000 0.4282 0.2500; neighbours 4 N at 2.78–2.87 Å
Sn ×4 at 0.0000 0.9222 0.2500; neighbours 4 N at 2.11 Å
N ×8 at 0.1286 0.7422 0.2931; neighbours 1 Sn at 2.12 Å, 5 Ba at 2.57–2.98 Å
N ×8 at 0.1645 0.5989 0.0036; neighbours 6 Ba at 2.61–2.88 Å
N ×8 at 0.4471 0.5979 0.1419; neighbours 1 Sn at 2.11 Å, 6 Ba at 2.65–3.27 Å
Volume 316.2 Å³ per formula unit, formation energy -741 kJ/mol

* * *

# Crystal structures of Ba4Sn3O10 (±11 kJ/mol)

1) I4/mmm, 250.3 Å³ per formula unit, relative energy 0.0 kJ/mol
   Ba: 12 O at 2.89–2.91 Å
   Ba: 9 O at 2.64–2.91 Å
   Sn: 6 O at 2.05 Å
   Sn: 6 O at 2.05 Å
   O: 2 Sn at 2.05 Å, 4 Ba at 2.91 Å
   O: 1 Sn at 2.05 Å, 5 Ba at 2.64–2.91 Å
   O: 2 Sn at 2.06 Å, 4 Ba at 2.89 Å
   O: 2 Sn at 2.06 Å, 4 Ba at 2.82–2.90 Å
2) Cmce, 271.4 Å³ per formula unit, relative energy 144.3 kJ/mol
   Ba: 10 O at 2.76–3.11 Å
   Ba: 10 O at 2.51–3.14 Å
   Sn: 6 O at 2.05–2.08 Å, 2 Sn at 2.79 Å
   Sn: 6 O at 1.96–2.24 Å, 1 Sn at 2.79 Å
   O: 2 Sn at 2.08–2.12 Å, 4 Ba at 2.82–3.14 Å
   O: 2 Sn at 2.00 Å, 4 Ba at 2.85–3.11 Å
   O: 1 Sn at 1.96 Å, 4 Ba at 2.51–3.05 Å
   O: 2 Sn at 2.05–2.24 Å, 4 Ba at 2.76–2.97 Å

* * *

# Relaxed crystal structures (±0.05 eV per atom)

### SnCNSF
Space group Pnma (No. 62), 20 atoms in the conventional cell
Cell: a = 7.540 Å, b = 4.276 Å, c = 11.959 Å
Sn ×4 at 0.6299 0.7500 0.6028
C ×4 at 0.5670 0.2500 0.8939
S ×4 at 0.9127 0.2500 0.7018
N ×4 at 0.1813 0.2500 0.5395
F ×4 at 0.9220 0.7500 0.0277
Volume 96.4 Å³ per formula unit, formation energy -2.99 eV per formula unit

---

### Sc
Space group Im-3m (No. 229), 2 atoms in the conventional cell
Cell: a = 3.682 Å
Sc ×2 at 0.0000 0.0000 0.0000
Volume 25.0 Å³ per formula unit, formation energy 0.10 eV per formula unit
Same arrangement of atoms: Np, Mo, Ba, Pd

---

### Ta5Ga3B
Space group P6_3/mcm (No. 193), 18 atoms in the conventional cell
Cell: a = 7.717 Å, c = 5.315 Å
Ta ×6 at 0.0000 0.7567 0.7500
Ta ×4 at 0.6667 0.3333 0.5000
Ga ×6 at 0.0000 0.4013 0.7500
B ×2 at 0.0000 0.0000 0.5000
Volume 137.1 Å³ per formula unit, formation energy -4.67 eV per formula unit
Same arrangement of atoms: Zr5Sb3P, Er5BSi3, Nb5BGe3, Cr5BSi3

* * *

# Crystal structures of SnC8N6 (±10 kJ/mol)

1) P2_1, 234.2 Å³ per formula unit, relative energy 4.0 kJ/mol; a = 5.519 Å, b = 11.081 Å, c = 7.671 Å, β = 93.3 °
   Sn: 6 N at 2.30–2.84 Å
   C: 0 to 1 N at 1.16 Å, 1 to 3 C at 1.39 Å
   N: 1 C at 1.16 Å, 1 Sn at 2.30–2.84 Å

2) P31m, 234.8 Å³ per formula unit, relative energy 0.0 kJ/mol; a = 13.639 Å, c = 4.372 Å
   Sn: 6 N at 2.28–2.94 Å
   C: 1 to 3 C at 1.39–1.41 Å, 0 to 1 N at 1.16 Å
   N: 1 C at 1.16 Å, 1 Sn at 2.28–2.94 Å

* * *

# Relaxed crystal structures (±1.2 kcal/mol per atom)

Na3SnCPO7
Space group P-1 (No. 2), 26 atoms in the conventional cell
Cell: a = 5.368 Å, b = 7.366 Å, c = 9.437 Å, α = 86.88 °, β = 87.43 °, γ = 86.75 °
Na ×2; neighbours 5 O at 2.27–2.84 Å
Na ×2; neighbours 5 O at 2.24–2.54 Å
Na ×2; neighbours 5 O at 2.22–2.98 Å
Sn ×2; neighbours 5 O at 2.09–2.81 Å
P ×2; neighbours 4 O at 1.51–1.57 Å
C ×2; neighbours 3 O at 1.27–1.31 Å
O ×2; neighbours 1 C at 1.28 Å, 3 Na at 2.36–2.44 Å, 1 Sn at 2.81 Å
O ×2; neighbours 1 C at 1.27 Å, 3 Na at 2.28–2.40 Å
O ×2; neighbours 1 C at 1.31 Å, 1 Sn at 2.22 Å, 3 Na at 2.54–2.98 Å
O ×2; neighbours 1 P at 1.55 Å, 1 Sn at 2.09 Å, 1 Na at 2.29 Å
O ×2; neighbours 1 P at 1.51 Å, 2 Na at 2.22–2.27 Å
O ×2; neighbours 1 P at 1.53 Å, 2 Na at 2.24–2.27 Å, 1 Sn at 2.65 Å
O ×2; neighbours 1 P at 1.57 Å, 1 Sn at 2.14 Å, 1 Na at 2.31 Å
Volume 185.8 Å³ per formula unit, formation energy -631 kcal/mol

MnFeIn
Space group P6_3/mmc (No. 194), 6 atoms in the conventional cell
Cell: a = 4.482 Å, c = 5.428 Å
Mn ×2; neighbours 2 Mn at 2.71 Å, 6 Fe at 2.92 Å, 6 In at 2.92 Å
In ×2; neighbours 5 Fe at 2.59–2.71 Å, 6 Mn at 2.92 Å
Fe ×2; neighbours 5 In at 2.59–2.71 Å, 6 Mn at 2.92 Å
Volume 47.2 Å³ per formula unit, formation energy 12 kcal/mol

Ho3Sc
Space group P6_3/mmc (No. 194), 8 atoms in the conventional cell
Cell: a = 6.968 Å, c = 5.505 Å
Ho ×6; neighbours 4 Sc at 3.39–3.48 Å, 8 Ho at 3.42–3.53 Å
Sc ×2; neighbours 12 Ho at 3.39–3.48 Å
Volume 115.7 Å³ per formula unit, formation energy 2 kcal/mol

S
Space group P2/c (No. 13), 32 atoms in the conventional cell
Cell: a = 8.080 Å, b = 13.012 Å, c = 8.993 Å, β = 122.28 °
S ×4; neighbours 2 S at 2.06 Å
S ×4; neighbours 2 S at 2.06 Å
S ×4; neighbours 2 S at 2.06 Å
S ×4; neighbours 2 S at 2.05 Å
S ×4; neighbours 2 S at 2.06 Å
S ×4; neighbours 2 S at 2.06 Å
S ×4; neighbours 2 S at 2.06 Å
S ×4; neighbours 2 S at 2.06 Å
Volume 25.0 Å³ per formula unit, formation energy 0 kcal/mol

Zr5H36Si6C12Br20O6
Space group P2_1/c (No. 14), 170 atoms in the conventional cell
Cell: a = 9.784 Å, b = 22.520 Å, c = 13.551 Å, β = 97.32 °
Zr ×2; neighbours 6 O at 2.32–2.38 Å, 2 Br at 2.53 Å
Zr ×4; neighbours 6 Br at 2.50–2.78 Å
Zr ×4; neighbours 6 Br at 2.51–2.76 Å
Si ×4; neighbours 2 O at 1.67 Å, 2 C at 1.82 Å
Si ×4; neighbours 2 O at 1.67 Å, 2 C at 1.83 Å
Si ×4; neighbours 2 O at 1.67 Å, 2 C at 1.83 Å
H ×4; neighbours 1 C at 1.09 Å
H ×4; neighbours 1 C at 1.09 Å
H ×4; neighbours 1 C at 1.09 Å
H ×4; neighbours 1 C at 1.09 Å
H ×4; neighbours 1 C at 1.09 Å
H ×4; neighbours 1 C at 1.09 Å
H ×4; neighbours 1 C at 1.09 Å
H ×4; neighbours 1 C at 1.09 Å
H ×4; neighbours 1 C at 1.09 Å
H ×4; neighbours 1 C at 1.09 Å
H ×4; neighbours 1 C at 1.09 Å
H ×4; neighbours 1 C at 1.09 Å
H ×4; neighbours 1 C at 1.09 Å
H ×4; neighbours 1 C at 1.09 Å
H ×4; neighbours 1 C at 1.09 Å
H ×4; neighbours 1 C at 1.09 Å
H ×4; neighbours 1 C at 1.09 Å
H ×4; neighbours 1 C at 1.09 Å
C ×4; neighbours 3 H at 1.09 Å, 1 Si at 1.83 Å
C ×4; neighbours 3 H at 1.09 Å, 1 Si at 1.82 Å
C ×4; neighbours 3 H at 1.09 Å, 1 Si at 1.83 Å
C ×4; neighbours 3 H at 1.09 Å, 1 Si at 1.83 Å
C ×4; neighbours 3 H at 1.09 Å, 1 Si at 1.83 Å
C ×4; neighbours 3 H at 1.09 Å, 1 Si at 1.83 Å
Br ×4; neighbours 1 Zr at 2.53 Å
Br ×4; neighbours 1 Zr at 2.50 Å
Br ×4; neighbours 1 Zr at 2.51 Å
Br ×4; neighbours 1 Zr at 2.50 Å
Br ×4; neighbours 2 Zr at 2.74–2.75 Å
Br ×4; neighbours 2 Zr at 2.70–2.75 Å
Br ×4; neighbours 2 Zr at 2.76–2.78 Å
Br ×4; neighbours 1 Zr at 2.51 Å
Br ×4; neighbours 1 Zr at 2.54 Å
Br ×4; neighbours 1 Zr at 2.53 Å
O ×4; neighbours 2 Si at 1.67 Å, 1 Zr at 2.32 Å
O ×4; neighbours 2 Si at 1.67 Å, 1 Zr at 2.33 Å
O ×4; neighbours 2 Si at 1.67 Å, 1 Zr at 2.38 Å
Volume 1480.8 Å³ per formula unit, formation energy -1834 kcal/mol

KCo3CuAs3O12
Space group C2/c (No. 15), 80 atoms in the conventional cell
Cell: a = 12.172 Å, b = 12.748 Å, c = 6.759 Å, β = 113.60 °
K ×4; neighbours 10 O at 2.62–3.35 Å
Co ×8; neighbours 6 O at 2.02–2.15 Å
Co ×4; neighbours 6 O at 2.10–2.16 Å
Cu ×4; neighbours 4 O at 1.92–1.95 Å
As ×8; neighbours 4 O at 1.66–1.70 Å
As ×4; neighbours 4 O at 1.68–1.71 Å
O ×8; neighbours 1 As at 1.70 Å, 1 Cu at 1.92 Å, 1 Co at 2.10 Å
O ×8; neighbours 1 As at 1.69 Å, 2 Co at 2.08–2.12 Å, 1 K at 3.35 Å
O ×8; neighbours 1 As at 1.69 Å, 2 Co at 2.10–2.12 Å, 1 K at 2.96 Å
O ×8; neighbours 1 As at 1.68 Å, 2 Co at 2.15 Å, 1 K at 2.89 Å
O ×8; neighbours 1 As at 1.71 Å, 1 Cu at 1.95 Å, 1 Co at 2.05 Å
O ×8; neighbours 1 As at 1.66 Å, 1 Co at 2.02 Å, 2 K at 2.62–2.64 Å
Volume 240.3 Å³ per formula unit, formation energy -707 kcal/mol

* * *

# Relaxed crystal structure (±0.7 kcal/mol per atom)

### Na2SnSiCO7
Space group P2_1/m (No. 11), 24 atoms in the conventional cell
Cell: a = 5.222 Å, b = 6.597 Å, c = 9.024 Å, β = 91.28 °
Na ×4 at 0.7382 0.9916 0.7771; neighbours 6 O at 2.24–2.72 Å
Si ×2 at 0.2128 0.7500 0.5753; neighbours 4 O at 1.61–1.65 Å
Sn ×2 at 0.2934 0.2500 0.6400; neighbours 6 O at 2.00–2.18 Å
C ×2 at 0.2223 0.2500 0.9214; neighbours 3 O at 1.24–1.33 Å
O ×2 at 0.8238 0.7500 0.9447; neighbours 1 C at 1.24 Å, 2 Na at 2.24 Å
O ×2 at 0.4498 0.2500 0.8663; neighbours 1 C at 1.30 Å, 1 Sn at 2.18 Å, 2 Na at 2.42 Å
O ×2 at 0.0375 0.2500 0.8184; neighbours 1 C at 1.33 Å, 1 Sn at 2.12 Å, 2 Na at 2.34 Å
O ×4 at 0.3048 0.9480 0.6668; neighbours 1 Si at 1.61 Å, 1 Sn at 2.01 Å, 1 Na at 2.47 Å
O ×2 at 0.6651 0.2500 0.5891; neighbours 1 Si at 1.63 Å, 1 Sn at 2.00 Å, 2 Na at 2.43 Å
O ×2 at 0.8989 0.7500 0.5540; neighbours 1 Si at 1.65 Å, 1 Sn at 2.00 Å, 2 Na at 2.72 Å
Volume 155.4 Å³ per formula unit, formation energy -621 kcal/mol

* * *

# Crystal structures of SnC8N2S6 (±11 kJ/mol)

1) P1, 373.3 Å³ per formula unit, relative energy 5.2 kJ/mol; a = 10.412 Å, b = 11.960 Å, c = 13.865 Å, α = 112.6 °, β = 98.0 °, γ = 104.1 °
   Sn: 3 to 5 S at 2.24–3.41 Å, 0 to 1 C at 2.09–2.23 Å
   C: 1 to 3 C at 1.31–1.75 Å, 0 to 1 Sn at 2.09–2.23 Å, 0 to 1 S at 1.53–1.73 Å, 0 to 1 N at 1.32–1.52 Å
   S: 0 to 1 C at 1.53–1.73 Å, 0 to 2 Sn at 2.24–3.41 Å, 0 to 1 N at 1.67–1.76 Å
   N: 1 to 3 C at 1.32–1.52 Å, 0 to 2 S at 1.67–1.76 Å
2) P1, 270.1 Å³ per formula unit, relative energy 0.0 kJ/mol; a = 7.748 Å, b = 12.230 Å, c = 12.943 Å, α = 103.1 °, β = 103.9 °, γ = 106.7 °
   Sn: 0 to 1 C at 2.26 Å, 3 to 6 S at 2.49–3.10 Å, 0 to 1 N at 2.49 Å
   C: 0 to 1 N at 1.30–1.57 Å, 1 to 3 C at 1.34–1.73 Å, 0 to 3 S at 1.59–1.87 Å, 0 to 1 Sn at 2.26 Å
   S: 1 to 2 C at 1.59–1.87 Å, 0 to 1 Sn at 2.49–3.10 Å
   N: 2 to 3 C at 1.30–1.57 Å, 0 to 1 Sn at 2.49 Å